# Crystal structure (calculated, machine-learned potential, ±0.03 eV per atom)

Li3Ni4O8
Space group P-1 (No. 2), 15 atoms in the conventional cell
Cell: a = 5.529 Å, b = 5.601 Å, c = 5.669 Å, α = 118.51 °, β = 118.50 °, γ = 91.23 °
Li ×1 at 0.0000 0.5000 0.5000
Li ×1 at 0.5000 0.0000 0.5000
Li ×1 at 0.0000 0.5000 0.0000
Ni ×1 at 0.5000 0.5000 0.5000
Ni ×1 at 0.0000 0.0000 0.0000
Ni ×1 at 0.0000 0.0000 0.5000
Ni ×1 at 0.5000 0.0000 0.0000
O ×2 at 0.7351 0.2186 0.4545
O ×2 at 0.2572 0.2279 0.0093
O ×2 at 0.2171 0.2156 0.4476
O ×2 at 0.7568 0.2254 0.9994
Volume 128.3 Å³ per formula unit, formation energy -20.65 eV per formula unit

---

# Crystal structures

### Li2Ni3O6
Space group Aea2 (No. 41), 44 atoms in the conventional cell
Cell: a = 9.855 Å, b = 4.914 Å, c = 8.469 Å
Li ×8; neighbours 4 O at 1.95–2.07 Å
Ni ×4; neighbours 6 O at 1.87–1.99 Å
Ni ×4; neighbours 6 O at 1.85–1.89 Å
Ni ×4; neighbours 6 O at 1.88–2.05 Å
O ×8; neighbours 3 Ni at 1.87–1.89 Å
O ×8; neighbours 3 Ni at 1.89–1.99 Å, 2 Li at 1.96–2.07 Å
O ×8; neighbours 3 Ni at 1.85–2.05 Å, 2 Li at 1.95 Å
Volume 102.5 Å³ per formula unit, formation energy -14.55 eV per formula unit

### Li3Ni5O8
Space group P1 (No. 1), 48 atoms in the conventional cell
Cell: a = 5.764 Å, b = 5.776 Å, c = 14.428 Å, α = 78.55 °, β = 84.34 °, γ = 60.19 °
Li ×1; neighbours 6 O at 2.03–2.23 Å
Li ×1; neighbours 6 O at 2.05–2.08 Å
Li ×1; neighbours 6 O at 2.00–2.26 Å
Li ×1; neighbours 6 O at 2.00–2.25 Å
Li ×1; neighbours 6 O at 2.00–2.27 Å
Li ×1; neighbours 6 O at 1.99–2.27 Å
Li ×1; neighbours 6 O at 2.00–2.25 Å
Li ×1; neighbours 6 O at 2.01–2.29 Å
Li ×1; neighbours 6 O at 2.00–2.25 Å
Ni ×1; neighbours 6 O at 2.03 Å
Ni ×1; neighbours 6 O at 2.04–2.07 Å
Ni ×1; neighbours 6 O at 1.88–2.11 Å
Ni ×1; neighbours 6 O at 2.03–2.05 Å
Ni ×1; neighbours 6 O at 1.88–1.91 Å
Ni ×1; neighbours 6 O at 1.88–1.90 Å
Ni ×1; neighbours 6 O at 1.89–2.10 Å
Ni ×1; neighbours 6 O at 1.90–2.11 Å
Ni ×1; neighbours 6 O at 2.02–2.07 Å
Ni ×1; neighbours 6 O at 2.03–2.06 Å
Ni ×1; neighbours 6 O at 2.03–2.05 Å
Ni ×1; neighbours 6 O at 2.03–2.05 Å
Ni ×1; neighbours 6 O at 2.04 Å
Ni ×1; neighbours 6 O at 2.04 Å
Ni ×1; neighbours 6 O at 1.88–1.91 Å
O ×1; neighbours 4 Ni at 1.90–2.05 Å, 2 Li at 2.19–2.29 Å
O ×1; neighbours 4 Ni at 1.88–2.09 Å, 2 Li at 2.03–2.26 Å
O ×1; neighbours 3 Ni at 1.90–2.04 Å, 3 Li at 2.06–2.24 Å
O ×1; neighbours 3 Ni at 1.88–2.07 Å, 3 Li at 2.00–2.17 Å
O ×1; neighbours 4 Ni at 1.89–2.06 Å, 2 Li at 1.99–2.23 Å
O ×1; neighbours 4 Ni at 1.88–2.10 Å, 2 Li at 2.01–2.21 Å
O ×1; neighbours 4 Ni at 1.90–2.11 Å, 2 Li at 2.00–2.22 Å
O ×1; neighbours 3 Ni at 1.90–2.05 Å, 3 Li at 2.06–2.25 Å
O ×1; neighbours 4 Ni at 1.90–2.05 Å, 2 Li at 2.01–2.17 Å
O ×1; neighbours 4 Ni at 1.90–2.06 Å, 2 Li at 2.01–2.18 Å
O ×1; neighbours 4 Ni at 1.88–2.04 Å, 2 Li at 2.07–2.25 Å
O ×1; neighbours 4 Ni at 1.88–2.04 Å, 2 Li at 2.03–2.25 Å
O ×1; neighbours 3 Ni at 1.89–2.03 Å, 3 Li at 2.05–2.27 Å
O ×1; neighbours 4 Ni at 1.90–2.05 Å, 2 Li at 2.05–2.15 Å
O ×1; neighbours 4 Ni at 1.89–2.05 Å, 2 Li at 2.05–2.14 Å
O ×1; neighbours 4 Ni at 1.88–2.05 Å, 2 Li at 2.03–2.25 Å
O ×1; neighbours 3 Ni at 1.91–2.04 Å, 3 Li at 1.99–2.24 Å
O ×1; neighbours 4 Ni at 1.90–2.07 Å, 2 Li at 2.00–2.11 Å
O ×1; neighbours 4 Ni at 1.89–2.07 Å, 2 Li at 2.03–2.12 Å
O ×1; neighbours 4 Ni at 1.88–2.04 Å, 2 Li at 2.08–2.24 Å
O ×1; neighbours 4 Ni at 1.90–2.10 Å, 2 Li at 2.00–2.16 Å
O ×1; neighbours 3 Ni at 1.91–2.05 Å, 3 Li at 2.05–2.27 Å
O ×1; neighbours 4 Ni at 1.88–2.04 Å, 2 Li at 2.06–2.26 Å
O ×1; neighbours 4 Ni at 1.90–2.11 Å, 2 Li at 2.00–2.16 Å
Volume 136.2 Å³ per formula unit, formation energy -23.66 eV per formula unit

### Li3Ni5O8
Space group P-1 (No. 2), 16 atoms in the conventional cell
Cell: a = 5.755 Å, b = 5.758 Å, c = 5.765 Å, α = 119.68 °, β = 90.30 °, γ = 119.75 °
Li ×1; neighbours 6 O at 2.17–2.19 Å
Li ×1; neighbours 6 O at 2.05–2.07 Å
Li ×1; neighbours 6 O at 2.00–2.20 Å
Ni ×1; neighbours 6 O at 2.04–2.05 Å
Ni ×1; neighbours 6 O at 2.04–2.05 Å
Ni ×1; neighbours 6 O at 1.88–2.10 Å
Ni ×1; neighbours 6 O at 1.89–1.91 Å
Ni ×1; neighbours 6 O at 2.03–2.04 Å
O ×2; neighbours 3 Ni at 1.91–2.04 Å, 3 Li at 2.06–2.19 Å
O ×2; neighbours 4 Ni at 1.89–2.04 Å, 2 Li at 2.07–2.19 Å
O ×2; neighbours 4 Ni at 1.88–2.05 Å, 2 Li at 2.05–2.20 Å
O ×2; neighbours 4 Ni at 1.90–2.10 Å, 2 Li at 2.00–2.17 Å
Volume 135.9 Å³ per formula unit, formation energy -23.61 eV per formula unit